Relaxed crystal structures (computed, ±1.5 kcal/mol per atom)

AlGaP2
Space group P-4m2 (No. 115), 4 atoms in the conventional cell
Cell: a = 3.856 Å, c = 5.445 Å
Al ×1 at 0.0000 0.0000 0.5000; neighbours 4 P at 2.36 Å
Ga ×1 at 0.5000 0.5000 0.0000; neighbours 4 P at 2.36 Å
P ×2 at 0.5000 0.0000 0.2511; neighbours 2 Al at 2.36 Å, 2 Ga at 2.36 Å
Volume 81.0 Å³ per formula unit, formation energy -59 kcal/mol
Same arrangement of atoms: ZnSnP2, MnZnTe2, InGaAs2, Mg2SeS

Pm2AlGa
Space group Fm-3m (No. 225), 16 atoms in the conventional cell
Cell: a = 7.252 Å
Pm ×8 at 0.2500 0.7500 0.2500; neighbours 4 Al at 3.14 Å, 4 Ga at 3.14 Å, 6 Pm at 3.63 Å
Al ×4 at 0.0000 0.0000 0.0000; neighbours 8 Pm at 3.14 Å
Ga ×4 at 0.5000 0.5000 0.5000; neighbours 8 Pm at 3.14 Å
Volume 95.3 Å³ per formula unit, formation energy -51 kcal/mol
Same arrangement of atoms: MgDy2Cd, Eu2TlIn, MgDy2Tl, Zr2CuGa

PuAl2Ga2
Space group Imma (No. 74), 20 atoms in the conventional cell
Cell: a = 4.304 Å, b = 6.243 Å, c = 13.669 Å
Pu ×4 at 0.5000 0.2500 0.8840; neighbours 6 Ga at 3.00–3.11 Å, 7 Al at 3.02–3.13 Å, 6 Pu at 4.25–4.45 Å
Al ×4 at 0.0000 0.7500 0.6052; neighbours 6 Ga at 2.83–3.02 Å, 4 Al at 3.02 Å, 3 Pu at 3.02–3.13 Å
Al ×4 at 0.0000 0.5000 0.0000; neighbours 2 Ga at 2.70 Å, 4 Al at 3.02 Å, 4 Pu at 3.10 Å
Ga ×8 at 0.5000 0.9660 0.6972; neighbours 3 Ga at 2.59–2.70 Å, 4 Al at 2.70–3.02 Å, 3 Pu at 3.00–3.11 Å
Volume 91.8 Å³ per formula unit, formation energy -49 kcal/mol

Al4GaSb5
Space group Imm2 (No. 44), 20 atoms in the conventional cell
Cell: a = 4.331 Å, b = 21.654 Å, c = 6.123 Å
Al ×4 at 0.5000 0.5998 0.5001; neighbours 4 Sb at 2.65 Å
Al ×4 at 0.0000 0.6997 0.9996; neighbours 4 Sb at 2.65 Å
Ga ×2 at 0.5000 0.0000 0.5004; neighbours 4 Sb at 2.64 Å
Sb ×2 at 0.0000 0.0000 0.2517; neighbours 2 Ga at 2.65 Å, 2 Al at 2.65 Å
Sb ×4 at 0.0000 0.5996 0.2499; neighbours 1 Ga at 2.64 Å, 3 Al at 2.65 Å
Sb ×4 at 0.5000 0.7001 0.7494; neighbours 4 Al at 2.65 Å
Volume 287.1 Å³ per formula unit, formation energy -60 kcal/mol

AlGaSb2
Space group R3m (No. 160), 12 atoms in the conventional cell
Cell: a = 4.325 Å, c = 21.178 Å
Al ×3 at 0.3333 0.6667 0.6668; neighbours 4 Sb at 2.65 Å
Ga ×3 at 0.6667 0.3333 0.8332; neighbours 4 Sb at 2.64 Å
Sb ×3 at 0.0000 0.0000 0.8748; neighbours 3 Ga at 2.65 Å, 1 Al at 2.66 Å
Sb ×3 at 0.6667 0.3333 0.7084; neighbours 1 Ga at 2.64 Å, 3 Al at 2.65 Å
Volume 114.3 Å³ per formula unit, formation energy -22 kcal/mol
Same arrangement of atoms: ZnGeAs2, CdFeS2, In2AsP, CdHgSe2

Sr2AlGa3
Space group P-6m2 (No. 187), 6 atoms in the conventional cell
Cell: a = 4.359 Å, c = 9.468 Å
Sr ×2 at 0.6667 0.3333 0.2522; neighbours 9 Ga at 3.44–3.47 Å, 3 Al at 3.47 Å, 8 Sr at 4.36–4.78 Å
Al ×1 at 0.0000 0.0000 0.0000; neighbours 3 Ga at 2.52 Å, 6 Sr at 3.47 Å
Ga ×1 at 0.0000 0.0000 0.5000; neighbours 3 Ga at 2.52 Å, 6 Sr at 3.44 Å
Ga ×1 at 0.3333 0.6667 0.0000; neighbours 3 Al at 2.52 Å, 6 Sr at 3.47 Å
Ga ×1 at 0.3333 0.6667 0.5000; neighbours 3 Ga at 2.52 Å, 6 Sr at 3.44 Å
Volume 155.8 Å³ per formula unit, formation energy -66 kcal/mol
Same arrangement of atoms: Pr2FeSi3, Pr2CoSi3